# LiMnPO5 polymorphs (calculated, machine-learned potential, ±1.2 kcal/mol)

A) Pnma, 81.4 Å³ per formula unit, relative energy 10.3 kcal/mol; a = 7.437 Å, b = 5.820 Å, c = 7.518 Å
   Li: 5 O at 1.80–2.48 Å
   Mn: 6 O at 1.84–1.95 Å
   P: 4 O at 1.46–1.61 Å
   O: 0 to 1 P at 1.46–1.61 Å, 0 to 2 Li at 1.80–2.48 Å, 0 to 2 Mn at 1.84–1.95 Å

B) Pna2_1, 95.5 Å³ per formula unit, relative energy 6.7 kcal/mol; a = 12.328 Å, b = 6.086 Å, c = 10.181 Å
   Li: 4 O at 1.87–2.20 Å
   Mn: 6 O at 1.81–1.98 Å
   P: 4 O at 1.50–1.56 Å
   O: 0 to 1 P at 1.50–1.56 Å, 0 to 2 Li at 1.87–2.20 Å, 1 to 2 Mn at 1.81–1.98 Å

C) P-1, 78.3 Å³ per formula unit, relative energy 1.2 kcal/mol; a = 5.052 Å, b = 5.183 Å, c = 6.787 Å, α = 106.3 °, β = 106.6 °, γ = 100.7 °
   Li: 5 O at 1.89–2.47 Å
   Mn: 6 O at 1.81–1.93 Å
   P: 4 O at 1.53–1.54 Å
   O: 1 to 2 Mn at 1.81–1.93 Å, 1 Li at 1.89–2.47 Å, 0 to 1 P at 1.53–1.54 Å

D) P2_1/c, 80.2 Å³ per formula unit, relative energy 0.0 kcal/mol; a = 4.887 Å, b = 10.020 Å, c = 7.077 Å, β = 112.2 °
   Li: 6 O at 2.00–2.32 Å
   Mn: 6 O at 1.81–1.96 Å, 1 Mn at 2.78 Å
   P: 4 O at 1.51–1.54 Å
   O: 0 to 1 P at 1.51–1.54 Å, 1 to 2 Mn at 1.81–1.96 Å, 1 to 2 Li at 2.00–2.32 Å